# Mixtures of solids and their lowest-energy products at 0 K (calculated)

Yb2S3 + Mn -> MnS + 2 YbS   −152 ± 20 kJ/mol
PrN + LuN: no products of lower energy found
MnTe + 2 Cs -> Mn + Cs2Te   −240 ± 15 kJ/mol

2 PmN + 3 Hf ⟶ 2 Pm + Hf3N2
Formation energies (kcal/mol): PmN -76; Hf 0; Pm 0; Hf3N2 -181.
ΔE = 2×(0) + 1×(-181) − 2×(-76) − 3×(0) = -29 ± 14 kcal/mol

ReF7 + FeF3: no products of lower energy found

2 BiBr3 + 3 Zn ⟶ 2 Bi + 3 ZnBr2
Formation energies (kcal/mol): BiBr3 -62.3; Zn 0.0; Bi 0.0; ZnBr2 -76.6.
ΔE = 2×(0.0) + 3×(-76.6) − 2×(-62.3) − 3×(0.0) ≈ -105 ± 5 kcal/mol